Crystal structures (computed, ±0.05 eV/atom)

SmCo3P2
Space group Pmmn (No. 59), 36 atoms in the conventional cell, origin choice 2
Cell: a = 3.721 Å, b = 10.557 Å, c = 12.267 Å
Sm ×2 at 0.7500 0.2500 0.0229; neighbours 8 P at 2.88–3.68 Å, 10 Co at 2.89–3.20 Å, 4 Sm at 3.72–3.84 Å
Sm ×4 at 0.2500 0.5682 0.7058; neighbours 7 P at 2.83–3.76 Å, 10 Co at 2.90–3.41 Å, 4 Sm at 3.72–3.84 Å
Co ×2 at 0.2500 0.2500 0.6584; neighbours 5 P at 2.27–2.55 Å, 8 Co at 2.66–2.80 Å, 2 Sm at 3.41 Å
Co ×2 at 0.2500 0.2500 0.2034; neighbours 3 P at 2.22–2.28 Å, 6 Sm at 2.89 Å
Co ×2 at 0.7500 0.2500 0.4875; neighbours 4 P at 2.17–2.25 Å, 6 Co at 2.56–2.80 Å, 2 Sm at 3.05 Å
Co ×4 at 0.2500 0.0835 0.4959; neighbours 4 P at 2.23–2.30 Å, 5 Co at 2.56–2.66 Å, 3 Sm at 3.03–3.10 Å
Co ×4 at 0.2500 0.0478 0.9305; neighbours 4 P at 2.25–2.39 Å, 4 Co at 2.68–2.72 Å, 4 Sm at 3.02–3.20 Å
Co ×4 at 0.2500 0.6302 0.2102; neighbours 4 P at 2.28–2.34 Å, 5 Co at 2.53–2.77 Å, 3 Sm at 2.99–3.13 Å
P ×2 at 0.2500 0.2500 0.3844; neighbours 5 Co at 2.22–2.25 Å, 4 Sm at 2.89 Å
P ×2 at 0.2500 0.2500 0.8431; neighbours 7 Co at 2.27–2.39 Å, 4 Sm at 2.88–3.76 Å
P ×4 at 0.2500 0.0597 0.1155; neighbours 5 Co at 2.25–2.32 Å, 5 Sm at 2.88–3.68 Å
P ×4 at 0.2500 0.5969 0.3939; neighbours 7 Co at 2.17–2.55 Å, 2 Sm at 2.83 Å
Volume 80.3 Å³ per formula unit, formation energy -0.938 eV/atom

---

SmCo2P2
Space group I4/mmm (No. 139), 10 atoms in the conventional cell
Cell: a = 3.861 Å, c = 9.472 Å
Sm ×2 at 0.5000 0.5000 0.5000; neighbours 10 P at 2.99–3.53 Å, 8 Co at 3.06 Å, 4 Sm at 3.86 Å
Co ×4 at 0.0000 0.5000 0.2500; neighbours 4 P at 2.25 Å, 4 Co at 2.73 Å, 4 Sm at 3.06 Å
P ×4 at 0.0000 0.0000 0.3723; neighbours 4 Co at 2.25 Å, 1 P at 2.42 Å, 5 Sm at 2.99–3.53 Å
Volume 70.6 Å³ per formula unit, formation energy -1.054 eV/atom

---

Sm2Co12P7
Space group P-6 (No. 174), 21 atoms in the conventional cell
Cell: a = 9.024 Å, c = 3.605 Å
Sm ×1 at 0.0000 0.0000 0.5000; neighbours 9 P at 2.85–3.73 Å, 12 Co at 2.94–3.43 Å, 2 Sm at 3.61 Å
Sm ×1 at 0.6667 0.3333 0.0000; neighbours 9 P at 2.87–3.73 Å, 12 Co at 2.97–3.19 Å, 2 Sm at 3.61 Å
Co ×3 at 0.7660 0.7253 0.0000; neighbours 4 P at 2.26–2.29 Å, 5 Co at 2.50–2.74 Å, 3 Sm at 2.94–3.19 Å
Co ×3 at 0.7152 0.0998 0.5000; neighbours 4 P at 2.27–2.33 Å, 5 Co at 2.57–2.63 Å, 3 Sm at 2.97–3.12 Å
Co ×3 at 0.4870 0.9392 0.0000; neighbours 4 P at 2.14–2.28 Å, 7 Co at 2.50–2.69 Å, 1 Sm at 3.08 Å
Co ×3 at 0.5613 0.7672 0.5000; neighbours 5 P at 2.24–2.54 Å, 9 Co at 2.60–3.09 Å, 1 Sm at 3.43 Å
P ×3 at 0.4429 0.0675 0.5000; neighbours 7 Co at 2.24–2.33 Å, 3 Sm at 2.87–3.73 Å
P ×1 at 0.3333 0.6667 0.0000; neighbours 9 Co at 2.14–2.54 Å
P ×3 at 0.7386 0.9605 0.0000; neighbours 7 Co at 2.18–2.46 Å, 3 Sm at 2.85–3.73 Å
Volume 254.3 Å³ per formula unit, formation energy -0.790 eV/atom

---

Ta4CoP
Space group P4/mcc (No. 124), 12 atoms in the conventional cell
Cell: a = 6.089 Å, c = 4.982 Å
Ta ×8 at 0.1660 0.6590 0.5000; neighbours 2 Co at 2.57 Å, 2 P at 2.62 Å, 11 Ta at 2.80–3.27 Å
Co ×2 at 0.5000 0.5000 0.2500; neighbours 2 Co at 2.49 Å, 8 Ta at 2.57 Å
P ×2 at 0.0000 0.0000 0.2500; neighbours 2 P at 2.49 Å, 8 Ta at 2.62 Å
Volume 92.4 Å³ per formula unit, formation energy -0.508 eV/atom

---

Crystal structure (±3 kJ/mol per atom)

MgCo5P8O28
Space group P-1 (No. 2), 42 atoms in the conventional cell
Cell: a = 7.409 Å, b = 7.793 Å, c = 9.713 Å, α = 75.51 °, β = 87.96 °, γ = 88.98 °
Mg ×1 at 0.5000 0.5000 0.5000; neighbours 4 O at 1.96 Å
Co ×2 at 0.2031 0.9137 0.3850; neighbours 4 O at 1.81–1.89 Å
Co ×2 at 0.2685 0.8279 0.9319; neighbours 5 O at 1.81–2.06 Å
Co ×1 at 0.0000 0.5000 0.0000; neighbours 6 O at 1.98–2.11 Å
P ×2 at 0.3365 0.1962 0.9845; neighbours 4 O at 1.47–1.58 Å
P ×2 at 0.3891 0.1430 0.7006; neighbours 4 O at 1.48–1.60 Å
P ×2 at 0.1660 0.6080 0.2650; neighbours 4 O at 1.48–1.59 Å
P ×2 at 0.0509 0.7270 0.6810; neighbours 4 O at 1.51–1.57 Å
O ×2 at 0.5063 0.7734 0.9228; neighbours 1 P at 1.55 Å, 1 Co at 1.81 Å
O ×2 at 0.5596 0.0476 0.6615; neighbours 1 P at 1.54 Å, 1 Co at 1.81 Å
O ×2 at 0.3380 0.5581 0.3379; neighbours 1 P at 1.48 Å, 1 Mg at 1.97 Å
O ×2 at 0.4393 0.2113 0.8366; neighbours 2 P at 1.58–1.60 Å
O ×2 at 0.1972 0.3362 0.9730; neighbours 1 P at 1.47 Å, 1 Co at 1.98 Å
O ×2 at 0.3416 0.2996 0.5849; neighbours 1 P at 1.48 Å, 1 Mg at 1.96 Å
O ×2 at 0.0774 0.7729 0.2997; neighbours 1 P at 1.54 Å, 1 Co at 1.82 Å
O ×2 at 0.2072 0.7672 0.5724; neighbours 1 P at 1.52 Å, 1 Co at 1.89 Å
O ×2 at 0.1751 0.6339 0.1033; neighbours 1 P at 1.53 Å, 2 Co at 2.06–2.11 Å
O ×2 at 0.1017 0.1401 0.3548; neighbours 1 P at 1.51 Å, 1 Co at 1.86 Å
O ×2 at 0.2637 0.0076 0.0362; neighbours 1 P at 1.53 Å, 1 Co at 1.92 Å
O ×2 at 0.1122 0.6952 0.8343; neighbours 1 P at 1.53 Å, 2 Co at 1.98–2.08 Å
O ×2 at 0.2423 0.0077 0.7532; neighbours 1 P at 1.51 Å, 1 Co at 1.95 Å
O ×2 at 0.0195 0.4592 0.3277; neighbours 2 P at 1.57–1.59 Å
Volume 542.6 Å³ per formula unit, formation energy -8537 kJ/mol

---

Crystal structures (±0.05 eV/atom)

LiCoPO4
Space group P2_1/c (No. 14), 84 atoms in the conventional cell
Cell: a = 7.946 Å, b = 7.459 Å, c = 16.879 Å, β = 116.63 °
Li ×4 at 0.1315 0.7733 0.5868; neighbours 4 O at 1.90–1.98 Å
Li ×4 at 0.8488 0.7342 0.2285; neighbours 4 O at 1.87–2.09 Å
Li ×4 at 0.5403 0.7896 0.9153; neighbours 4 O at 1.87–1.98 Å
Co ×4 at 0.7361 0.5180 0.0538; neighbours 5 O at 2.01–2.32 Å
Co ×4 at 0.1348 0.5217 0.4080; neighbours 5 O at 2.03–2.10 Å
Co ×4 at 0.4574 0.3949 0.7651; neighbours 4 O at 1.92–2.14 Å
P ×4 at 0.1279 0.1709 0.5947; neighbours 4 O at 1.53 Å
P ×4 at 0.7900 0.3068 0.2288; neighbours 4 O at 1.52–1.57 Å
P ×4 at 0.5210 0.1793 0.9292; neighbours 4 O at 1.52–1.56 Å
O ×4 at 0.9803 0.9968 0.4012; neighbours 1 P at 1.54 Å, 1 Li at 1.98 Å, 1 Co at 2.04 Å
O ×4 at 0.6902 0.8560 0.1241; neighbours 1 P at 1.53 Å, 1 Li at 1.88 Å, 1 Co at 2.10 Å
O ×4 at 0.0130 0.6858 0.4631; neighbours 1 P at 1.54 Å, 1 Li at 1.98 Å, 1 Co at 2.03 Å
O ×4 at 0.3826 0.8072 0.7874; neighbours 1 P at 1.53 Å, 1 Li at 1.96 Å, 1 Co at 1.96 Å
O ×4 at 0.5426 0.3203 0.0015; neighbours 1 P at 1.56 Å, 1 Li at 1.98 Å, 2 Co at 2.03–2.32 Å
O ×4 at 0.7132 0.4900 0.1796; neighbours 1 P at 1.57 Å, 1 Li at 2.09 Å, 2 Co at 2.14–2.22 Å
O ×4 at 0.9167 0.3506 0.3263; neighbours 1 P at 1.53 Å, 1 Li at 1.91 Å, 1 Co at 2.10 Å
O ×4 at 0.2475 0.2421 0.6887; neighbours 1 P at 1.53 Å, 1 Li at 1.88 Å, 1 Co at 1.95 Å
O ×4 at 0.6355 0.0115 0.9715; neighbours 1 P at 1.52 Å, 1 Li at 1.89 Å, 1 Co at 2.04 Å
O ×4 at 0.2644 0.1244 0.5558; neighbours 1 P at 1.54 Å, 1 Li at 1.87 Å, 1 Co at 2.01 Å
O ×4 at 0.6031 0.2572 0.8701; neighbours 1 P at 1.53 Å, 1 Li at 1.90 Å, 1 Co at 1.92 Å
O ×4 at 0.8992 0.2112 0.1869; neighbours 1 P at 1.52 Å, 1 Li at 1.87 Å, 1 Co at 2.06 Å
Volume 74.5 Å³ per formula unit, formation energy -2.237 eV/atom

---

Mg2Zn
Space group P6_3/mmc (No. 194), 6 atoms in the conventional cell
Cell: a = 3.128 Å, c = 14.090 Å
Mg ×4 at 0.3333 0.6667 0.4070; neighbours 3 Zn at 2.86 Å, 9 Mg at 3.13–3.18 Å
Zn ×2 at 0.6667 0.3333 0.2500; neighbours 6 Mg at 2.86 Å
Volume 59.7 Å³ per formula unit, formation energy 0.015 eV/atom

---

MgScMo3O8
Space group P3m1 (No. 156), 13 atoms in the conventional cell
Cell: a = 5.743 Å, c = 5.052 Å
Mg ×1 at 0.3333 0.6667 0.6990; neighbours 4 O at 1.85–1.95 Å
Sc ×1 at 0.0000 0.0000 0.7305; neighbours 6 O at 2.12–2.14 Å
Mo ×3 at 0.5233 0.0466 0.2452; neighbours 6 O at 1.99–2.13 Å, 2 Mo at 2.47 Å
O ×3 at 0.1719 0.3438 0.4817; neighbours 1 Mg at 1.95 Å, 1 Sc at 2.12 Å, 2 Mo at 2.13 Å
O ×1 at 0.3333 0.6667 0.0650; neighbours 1 Mg at 1.85 Å, 3 Mo at 2.10 Å
O ×3 at 0.3337 0.1668 0.9977; neighbours 2 Mo at 1.99 Å, 1 Sc at 2.14 Å
O ×1 at 0.6667 0.3333 0.5235; neighbours 3 Mo at 2.00 Å
Volume 144.3 Å³ per formula unit, formation energy -2.504 eV/atom

---

Nd2TiGe2
Space group P-3m1 (No. 164), 5 atoms in the conventional cell
Cell: a = 4.001 Å, c = 9.131 Å
Nd ×2 at 0.6667 0.3333 0.6710; neighbours 3 Ge at 2.89 Å, 3 Ti at 3.79 Å, 9 Nd at 3.88–4.00 Å
Ti ×1 at 0.0000 0.0000 0.0000; neighbours 6 Ge at 2.64 Å, 6 Nd at 3.79 Å
Ge ×2 at 0.6667 0.3333 0.1396; neighbours 3 Ti at 2.64 Å, 3 Nd at 2.89 Å
Volume 126.5 Å³ per formula unit, formation energy -0.490 eV/atom

---

Li2Co3P4O14 polymorphs (±15 kJ/mol)

A) P-1, 242.2 Å³ per formula unit, relative energy 46.4 kJ/mol; a = 5.189 Å, b = 6.352 Å, c = 15.652 Å, α = 82.1 °, β = 82.5 °, γ = 72.2 °
   Li: 3 to 4 O at 1.91–2.18 Å
   Co: 5 to 6 O at 2.00–2.26 Å
   P: 4 O at 1.48–1.61 Å
   O: 1 to 2 P at 1.48–1.61 Å, 0 to 3 Li at 1.91–2.18 Å, 0 to 2 Co at 2.00–2.26 Å
B) P-1, 244.5 Å³ per formula unit, relative energy 72.8 kJ/mol; a = 5.498 Å, b = 6.895 Å, c = 7.222 Å, α = 100.4 °, β = 95.5 °, γ = 112.6 °
   Li: 4 O at 1.91–2.03 Å
   Co: 5 to 6 O at 2.03–2.20 Å
   P: 4 O at 1.50–1.60 Å
   O: 1 to 2 P at 1.50–1.60 Å, 0 to 1 Li at 1.91–2.03 Å, 0 to 2 Co at 2.03–2.20 Å
C) P2_1/c, 248.1 Å³ per formula unit, relative energy 0.0 kJ/mol; a = 7.221 Å, b = 7.787 Å, c = 9.382 Å, β = 109.8 °
   Li: 5 O at 1.93–2.47 Å
   Co: 6 O at 2.04–2.26 Å
   P: 4 O at 1.50–1.61 Å
   O: 1 to 2 P at 1.50–1.61 Å, 0 to 2 Co at 2.04–2.26 Å, 0 to 1 Li at 1.93–2.47 Å